Crystal structure (calculated, ±3 kJ/mol per atom)

### FeTiO3
Space group Cmcm (No. 63), 20 atoms in the conventional cell
Cell: a = 2.879 Å, b = 9.375 Å, c = 7.131 Å
Ti ×4 at 0.0000 0.0000 0.5000; neighbours 6 O at 1.96 Å, 2 Ti at 2.88 Å
Fe ×4 at 0.5000 0.2495 0.7500; neighbours 8 O at 2.09–2.51 Å
O ×8 at 0.0000 0.3678 0.9339; neighbours 2 Ti at 1.96 Å, 3 Fe at 2.24–2.51 Å
O ×4 at 0.5000 0.4123 0.2500; neighbours 2 Ti at 1.96 Å, 2 Fe at 2.09 Å
Volume 48.1 Å³ per formula unit, formation energy -1189 kJ/mol

* * *

Crystal structures (±0.05 eV per atom)

### Sm2NiGa3
Space group Cm (No. 8), 12 atoms in the conventional cell
Cell: a = 10.258 Å, b = 4.368 Å, c = 7.197 Å, β = 133.22 °
Sm ×2 at 0.0419 0.5000 0.2927; neighbours 9 Ga at 2.98–3.28 Å, 3 Ni at 3.17–3.24 Å, 8 Sm at 3.63–4.91 Å
Sm ×2 at 0.9540 0.5000 0.7031; neighbours 9 Ga at 3.01–3.35 Å, 3 Ni at 3.03 Å, 8 Sm at 3.63–4.91 Å
Ga ×2 at 0.8510 0.0000 0.3077; neighbours 1 Ni at 2.47 Å, 3 Ga at 2.61–2.89 Å, 6 Sm at 2.98–3.35 Å
Ga ×2 at 0.3245 0.5000 0.8812; neighbours 2 Ni at 2.48 Å, 2 Ga at 2.66–2.89 Å, 6 Sm at 3.07–3.24 Å
Ga ×2 at 0.6625 0.5000 0.0951; neighbours 3 Ga at 2.61–2.66 Å, 1 Ni at 2.73 Å, 6 Sm at 3.01–3.28 Å
Ni ×2 at 0.1664 0.0000 0.7202; neighbours 4 Ga at 2.47–2.73 Å, 6 Sm at 3.03–3.24 Å
Volume 117.5 Å³ per formula unit, formation energy -4.32 eV per formula unit

### K3ReH6
Space group Fm-3m (No. 225), 40 atoms in the conventional cell
Cell: a = 8.484 Å
K ×8 at 0.2500 0.2500 0.7500; neighbours 12 H at 3.02 Å
K ×4 at 0.0000 0.0000 0.5000; neighbours 6 H at 2.47 Å
Re ×4 at 0.0000 0.0000 0.0000; neighbours 6 H at 1.77 Å
H ×24 at 0.0000 0.0000 0.7915; neighbours 1 Re at 1.77 Å, 5 K at 2.47–3.02 Å
Volume 152.7 Å³ per formula unit, formation energy -0.57 eV per formula unit